Relaxed crystal structures (calculated, ±5 kJ/mol per atom)

Y5Si3C
Space group P6_3/mcm (No. 193), 18 atoms in the conventional cell
Cell: a = 8.399 Å, c = 6.387 Å
Y ×4 at 0.3333 0.6667 0.5000; neighbours 6 Si at 3.00 Å, 8 Y at 3.19–3.72 Å
Y ×6 at 0.7761 0.0000 0.2500; neighbours 2 C at 2.47 Å, 5 Si at 2.99–3.56 Å, 10 Y at 3.26–3.72 Å
Si ×6 at 0.4099 0.0000 0.2500; neighbours 9 Y at 2.99–3.56 Å
C ×2 at 0.0000 0.0000 0.5000; neighbours 6 Y at 2.47 Å
Volume 195.1 Å³ per formula unit, formation energy -641 kJ/mol

---

Sr2TmTaO6
Space group P2_1/c (No. 14), 20 atoms in the conventional cell
Cell: a = 5.769 Å, b = 5.828 Å, c = 9.995 Å, β = 125.09 °
Sr ×4 at 0.2427 0.0340 0.2502; neighbours 10 O at 2.50–3.31 Å
Tm ×2 at 0.5000 0.5000 0.5000; neighbours 6 O at 2.21 Å
Ta ×2 at 0.0000 0.0000 0.5000; neighbours 6 O at 1.99 Å
O ×4 at 0.3139 0.0216 0.7363; neighbours 1 Ta at 1.99 Å, 1 Tm at 2.21 Å, 4 Sr at 2.50–3.31 Å
O ×4 at 0.8449 0.7254 0.5426; neighbours 1 Ta at 2.00 Å, 1 Tm at 2.21 Å, 3 Sr at 2.53–2.89 Å
O ×4 at 0.7659 0.2999 0.0395; neighbours 1 Ta at 1.99 Å, 1 Tm at 2.21 Å, 3 Sr at 2.53–2.89 Å
Volume 137.5 Å³ per formula unit, formation energy -3419 kJ/mol

---

CaCr3P3O13
Space group P2_1/m (No. 11), 40 atoms in the conventional cell
Cell: a = 7.358 Å, b = 6.255 Å, c = 10.175 Å, β = 100.56 °
Ca ×2 at 0.6678 0.2500 0.6996; neighbours 7 O at 2.40–2.51 Å
Cr ×2 at 0.3601 0.7500 0.6992; neighbours 6 O at 1.87–2.08 Å
Cr ×2 at 0.7710 0.7500 0.9391; neighbours 5 O at 1.88–1.95 Å
Cr ×2 at 0.0000 0.0000 0.5000; neighbours 6 O at 1.97–2.04 Å
P ×2 at 0.2109 0.7500 0.9829; neighbours 4 O at 1.51–1.54 Å
P ×2 at 0.7402 0.7500 0.2643; neighbours 4 O at 1.51–1.57 Å
P ×2 at 0.3151 0.2500 0.3888; neighbours 4 O at 1.52–1.55 Å
O ×2 at 0.3562 0.2500 0.2445; neighbours 1 P at 1.55 Å, 2 Cr at 1.93–2.06 Å
O ×4 at 0.7513 0.0594 0.9194; neighbours 1 P at 1.54 Å, 1 Cr at 1.95 Å, 1 Ca at 2.51 Å
O ×2 at 0.8015 0.7500 0.1309; neighbours 1 P at 1.51 Å, 1 Cr at 1.92 Å
O ×4 at 0.2098 0.0459 0.4072; neighbours 1 P at 1.52 Å, 1 Cr at 1.97 Å, 1 Ca at 2.40 Å
O ×2 at 0.6531 0.2500 0.1122; neighbours 1 P at 1.51 Å, 1 Cr at 1.94 Å
O ×2 at 0.8790 0.2500 0.4032; neighbours 3 Cr at 1.87–1.97 Å
O ×2 at 0.0134 0.7500 0.9040; neighbours 1 P at 1.53 Å, 1 Cr at 1.88 Å
O ×4 at 0.6198 0.5610 0.2888; neighbours 1 P at 1.53 Å, 1 Cr at 1.95 Å, 1 Ca at 2.45 Å
O ×2 at 0.5132 0.2500 0.4673; neighbours 1 P at 1.53 Å, 1 Cr at 2.08 Å, 1 Ca at 2.43 Å
O ×2 at 0.0810 0.2500 0.6253; neighbours 1 P at 1.57 Å, 2 Cr at 2.04 Å
Volume 230.2 Å³ per formula unit, formation energy -5079 kJ/mol